# Polymorphs of Mn3O4F2 (computed, ±1.4 kcal/mol)

1) P-1, 90.7 Å³ per formula unit, relative energy 0.0 kcal/mol
   Mn: 3 to 5 O at 1.87–1.93 Å, 1 to 3 F at 1.92–2.14 Å
   O: 3 Mn at 1.87–1.93 Å
   F: 3 Mn at 1.92–2.14 Å
2) Cm, 92.8 Å³ per formula unit, relative energy 1.9 kcal/mol
   Mn: 3 to 5 O at 1.77–2.12 Å, 1 to 3 F at 1.89–2.33 Å
   O: 3 Mn at 1.77–2.12 Å
   F: 3 Mn at 1.89–2.33 Å
3) P-1, 91.1 Å³ per formula unit, relative energy 4.9 kcal/mol
   Mn: 3 to 5 O at 1.83–2.03 Å, 1 to 3 F at 1.97–2.11 Å
   O: 3 Mn at 1.83–2.03 Å
   F: 3 Mn at 1.97–2.11 Å


# Polymorphs of LiMnOF2 (±7 meV/atom)

A) P-1, 53.1 Å³ per formula unit, relative energy 0 meV/atom
   Li: 3 F at 1.81–1.88 Å, 1 O at 1.94–1.98 Å
   Mn: 2 to 4 O at 1.87–2.20 Å, 2 to 4 F at 1.90–2.17 Å
   O: 3 Mn at 1.87–2.20 Å, 1 Li at 1.94–1.98 Å
   F: 1 to 2 Li at 1.81–1.88 Å, 1 to 2 Mn at 1.90–2.17 Å
B) Pnn2, 51.5 Å³ per formula unit, relative energy 68 meV/atom
   Li: 4 F at 1.84–2.33 Å, 2 O at 1.96–2.11 Å
   Mn: 2 O at 1.85 Å, 4 F at 2.00–2.11 Å
   O: 2 Mn at 1.85 Å, 2 Li at 1.96–2.11 Å
   F: 2 Li at 1.84–2.33 Å, 2 Mn at 2.00–2.11 Å
C) C2/c, 53.2 Å³ per formula unit, relative energy 68 meV/atom
   Li: 2 F at 1.83–1.89 Å, 2 O at 1.99–2.01 Å
   Mn: 2 O at 1.87 Å, 4 F at 1.98–2.10 Å
   O: 2 Mn at 1.87 Å, 2 Li at 1.99–2.01 Å
   F: 1 Li at 1.83–1.89 Å, 2 Mn at 1.98–2.10 Å
D) C2/c, 50.6 Å³ per formula unit, relative energy 60 meV/atom
   Li: 3 F at 1.88–2.19 Å, 2 O at 2.01–2.04 Å
   Mn: 2 O at 1.82–1.85 Å, 4 F at 1.94–2.30 Å
   O: 2 Mn at 1.82–1.85 Å, 2 Li at 2.01–2.04 Å
   F: 1 to 2 Li at 1.88–2.19 Å, 2 Mn at 1.94–2.30 Å


# Crystal structure (±0.7 kcal/mol per atom)

Mn12O5F19
Space group P1 (No. 1), 36 atoms in the conventional cell
Cell: a = 4.745 Å, b = 5.710 Å, c = 15.623 Å, α = 88.92 °, β = 89.62 °, γ = 88.39 °
Mn ×1 at 0.0107 0.8222 0.4128; neighbours 1 O at 2.03 Å, 5 F at 2.07–2.30 Å
Mn ×1 at 0.9958 0.1688 0.2378; neighbours 5 F at 2.04–2.22 Å, 1 O at 2.11 Å
Mn ×1 at 0.0263 0.8429 0.0783; neighbours 2 O at 1.96–2.00 Å, 4 F at 2.00–2.11 Å
Mn ×1 at 0.9402 0.8381 0.7519; neighbours 2 O at 1.78–1.91 Å, 4 F at 2.05–2.12 Å
Mn ×1 at 0.9756 0.1555 0.5877; neighbours 5 F at 2.02–2.21 Å, 1 O at 2.11 Å
Mn ×1 at 0.0095 0.1617 0.9159; neighbours 6 F at 2.00–2.18 Å
Mn ×1 at 0.5004 0.6882 0.5890; neighbours 1 O at 2.01 Å, 5 F at 2.04–2.32 Å
Mn ×1 at 0.4988 0.6644 0.9172; neighbours 2 O at 1.86–1.98 Å, 4 F at 2.02–2.09 Å
Mn ×1 at 0.5097 0.6613 0.2529; neighbours 5 F at 2.04–2.18 Å, 1 O at 2.06 Å
Mn ×1 at 0.5333 0.3438 0.0798; neighbours 2 O at 1.91–2.02 Å, 4 F at 1.95–2.16 Å
Mn ×1 at 0.4762 0.3538 0.4150; neighbours 1 O at 1.77 Å, 5 F at 1.96–2.10 Å
Mn ×1 at 0.4865 0.3560 0.7526; neighbours 5 F at 2.04–2.13 Å, 1 O at 2.15 Å
O ×1 at 0.7528 0.8956 0.6549; neighbours 3 Mn at 1.78–2.11 Å
O ×1 at 0.7959 0.1072 0.1206; neighbours 3 Mn at 1.91–2.11 Å
O ×1 at 0.6986 0.6334 0.8149; neighbours 3 Mn at 1.86–2.15 Å
O ×1 at 0.3068 0.6160 0.0286; neighbours 3 Mn at 1.98–2.02 Å
O ×1 at 0.2825 0.5819 0.3621; neighbours 3 Mn at 1.77–2.06 Å
F ×1 at 0.7895 0.8899 0.3008; neighbours 3 Mn at 2.04–2.12 Å
F ×1 at 0.7887 0.8663 0.9715; neighbours 3 Mn at 2.02–2.18 Å
F ×1 at 0.7346 0.1203 0.4683; neighbours 3 Mn at 1.96–2.30 Å
F ×1 at 0.7378 0.1186 0.8175; neighbours 3 Mn at 2.03–2.12 Å
F ×1 at 0.7810 0.6000 0.1425; neighbours 3 Mn at 2.07–2.17 Å
F ×1 at 0.7447 0.3780 0.3130; neighbours 3 Mn at 2.04–2.14 Å
F ×1 at 0.7191 0.6062 0.4738; neighbours 3 Mn at 2.09–2.12 Å
F ×1 at 0.7102 0.3956 0.6408; neighbours 3 Mn at 2.02–2.07 Å
F ×1 at 0.7421 0.3936 0.9736; neighbours 3 Mn at 1.95–2.09 Å
F ×1 at 0.3224 0.3701 0.1876; neighbours 3 Mn at 1.96–2.18 Å
F ×1 at 0.2626 0.3860 0.5263; neighbours 3 Mn at 2.02–2.32 Å
F ×1 at 0.2682 0.4037 0.8684; neighbours 3 Mn at 2.00–2.10 Å
F ×1 at 0.2259 0.6124 0.6933; neighbours 3 Mn at 2.07–2.13 Å
F ×1 at 0.2436 0.8821 0.1859; neighbours 3 Mn at 2.00–2.16 Å
F ×1 at 0.2141 0.8983 0.5254; neighbours 3 Mn at 2.04–2.08 Å
F ×1 at 0.2465 0.1073 0.3560; neighbours 3 Mn at 2.04–2.22 Å
F ×1 at 0.2743 0.1024 0.0199; neighbours 3 Mn at 2.08–2.11 Å
F ×1 at 0.2008 0.8694 0.8553; neighbours 3 Mn at 2.05–2.11 Å
F ×1 at 0.1940 0.1093 0.7082; neighbours 3 Mn at 2.09–2.16 Å
Volume 423.0 Å³ per formula unit, formation energy -2202 kcal/mol


# Crystal structures (±0.03 eV per atom)

### Mn2O3F
Space group Cmcm (No. 63), 24 atoms in the conventional cell
Cell: a = 6.212 Å, b = 6.446 Å, c = 5.879 Å
Mn ×4; neighbours 4 O at 1.91 Å, 2 F at 2.06 Å
Mn ×4; neighbours 5 O at 1.85–1.90 Å, 1 F at 1.93 Å
O ×4; neighbours 3 Mn at 1.85–1.91 Å
O ×8; neighbours 3 Mn at 1.90 Å
F ×4; neighbours 3 Mn at 1.93–2.06 Å
Volume 58.9 Å³ per formula unit, formation energy −12.37 eV per formula unit

### Mn3OF5
Space group P1 (No. 1), 18 atoms in the conventional cell
Cell: a = 4.760 Å, b = 5.806 Å, c = 7.937 Å, α = 87.87 °, β = 87.91 °, γ = 88.79 °
Mn ×1; neighbours 2 O at 1.80–1.97 Å, 4 F at 2.00–2.10 Å
Mn ×1; neighbours 5 F at 2.05–2.37 Å, 1 O at 2.10 Å
Mn ×1; neighbours 1 O at 2.06 Å, 5 F at 2.09–2.17 Å
Mn ×1; neighbours 1 O at 1.79 Å, 5 F at 1.96–2.07 Å
Mn ×1; neighbours 1 O at 2.01 Å, 5 F at 2.11–2.16 Å
Mn ×1; neighbours 6 F at 2.03–2.14 Å
O ×1; neighbours 3 Mn at 1.79–2.10 Å
O ×1; neighbours 3 Mn at 1.80–2.06 Å
F ×1; neighbours 3 Mn at 2.04–2.16 Å
F ×1; neighbours 3 Mn at 2.04–2.14 Å
F ×1; neighbours 3 Mn at 2.04–2.12 Å
F ×1; neighbours 3 Mn at 2.00–2.17 Å
F ×1; neighbours 3 Mn at 2.05–2.16 Å
F ×1; neighbours 3 Mn at 1.96–2.37 Å
F ×1; neighbours 3 Mn at 2.04–2.10 Å
F ×1; neighbours 3 Mn at 2.07–2.16 Å
F ×1; neighbours 3 Mn at 2.08–2.11 Å
F ×1; neighbours 3 Mn at 2.02–2.13 Å
Volume 109.5 Å³ per formula unit, formation energy −24.54 eV per formula unit


# Polymorphs of Na12Mn3S6O24F8 (±30 kJ/mol)

1) P-1, 660.6 Å³ per formula unit, relative energy 0.0 kJ/mol; a = 9.412 Å, b = 9.502 Å, c = 9.588 Å, α = 114.2 °, β = 104.3 °, γ = 109.4 °
   Na: 4 to 5 O at 2.23–3.00 Å, 2 F at 2.29–2.44 Å
   Mn: 0 to 4 F at 1.86–1.90 Å, 2 to 6 O at 2.07–2.21 Å
   S: 4 O at 1.46–1.49 Å
   O: 1 S at 1.46–1.49 Å, 1 to 4 Na at 2.23–3.00 Å, 0 to 1 Mn at 2.07–2.21 Å
   F: 1 Mn at 1.86–1.90 Å, 3 Na at 2.29–2.44 Å
2) P1, 795.3 Å³ per formula unit, relative energy 3088.3 kJ/mol; a = 9.237 Å, b = 10.275 Å, c = 10.371 Å, α = 110.0 °, β = 108.6 °, γ = 105.3 °
   Na: 1 to 3 F at 2.10–2.87 Å, 2 to 5 O at 2.20–2.94 Å
   Mn: 0 to 2 F at 1.84–1.86 Å, 4 O at 1.66–2.31 Å
   S: 3 O at 1.46–1.76 Å
   O: 0 to 1 O at 1.47–1.52 Å, 0 to 1 S at 1.46–1.76 Å, 0 to 4 Na at 2.20–2.94 Å, 0 to 1 Mn at 1.66–2.31 Å, 0 to 1 F at 1.47 Å
   F: 0 to 1 Mn at 1.84–1.86 Å, 2 to 5 Na at 2.10–2.87 Å, 0 to 1 O at 1.47 Å


# Polymorphs of Mn12O7F17 (±20 kJ/mol)

a) P1, 406.8 Å³ per formula unit, relative energy 85.7 kJ/mol
   Mn: 1 to 3 O at 1.82–2.10 Å, 3 to 5 F at 1.93–2.53 Å
   O: 3 Mn at 1.82–2.10 Å
   F: 3 Mn at 1.93–2.53 Å

b) P1, 409.6 Å³ per formula unit, relative energy 104.1 kJ/mol
   Mn: 1 to 3 O at 1.81–2.56 Å, 3 to 5 F at 1.90–2.32 Å
   O: 3 to 4 Mn at 1.81–2.56 Å
   F: 2 to 3 Mn at 1.90–2.32 Å

c) P1, 411.7 Å³ per formula unit, relative energy 0.0 kJ/mol
   Mn: 1 to 3 O at 1.82–2.10 Å, 3 to 5 F at 1.92–2.33 Å, 0 to 1 Mn at 2.78 Å
   O: 3 Mn at 1.82–2.10 Å
   F: 3 Mn at 1.92–2.33 Å

d) P1, 409.5 Å³ per formula unit, relative energy 129.7 kJ/mol
   Mn: 1 to 3 O at 1.77–2.19 Å, 3 to 5 F at 1.91–2.52 Å
   O: 3 Mn at 1.77–2.19 Å
   F: 3 Mn at 1.91–2.52 Å

e) P1, 415.1 Å³ per formula unit, relative energy 101.9 kJ/mol
   Mn: 1 to 2 O at 1.81–2.54 Å, 3 to 5 F at 1.94–2.30 Å
   O: 3 Mn at 1.81–2.54 Å
   F: 2 to 3 Mn at 1.94–2.30 Å

f) P1, 411.9 Å³ per formula unit, relative energy 109.4 kJ/mol
   Mn: 0 to 2 O at 1.79–2.19 Å, 4 to 6 F at 1.95–2.45 Å
   O: 3 Mn at 1.79–2.19 Å
   F: 3 Mn at 1.95–2.45 Å


# Crystal structures (±3 kJ/mol per atom)

Li4Mn8O9F7
Space group P1 (No. 1), 28 atoms in the conventional cell
Cell: a = 5.690 Å, b = 6.067 Å, c = 10.689 Å, α = 75.21 °, β = 74.91 °, γ = 62.61 °
Li ×1 at 0.6992 0.6408 0.4481
Li ×1 at 0.8142 0.8475 0.0587
Li ×1 at 0.2027 0.1403 0.9493
Li ×1 at 0.2949 0.3624 0.5505
Mn ×1 at 0.4863 0.5124 0.0031
Mn ×1 at 0.2392 0.2701 0.2421
Mn ×1 at 0.7501 0.2494 0.7519
Mn ×1 at 0.2451 0.7448 0.2457
Mn ×1 at 0.9998 0.0005 0.4985
Mn ×1 at 0.2524 0.7504 0.7487
Mn ×1 at 0.7528 0.7489 0.7493
Mn ×1 at 0.7476 0.2486 0.2497
O ×1 at 0.1349 0.6430 0.1351
O ×1 at 0.9057 0.3281 0.3600
O ×1 at 0.6122 0.6213 0.6533
O ×1 at 0.1169 0.0964 0.1603
O ×1 at 0.5926 0.1686 0.1404
O ×1 at 0.4078 0.8339 0.8583
O ×1 at 0.3806 0.4016 0.3409
O ×1 at 0.0959 0.6714 0.6370
O ×1 at 0.8938 0.8768 0.8444
F ×1 at 0.6163 0.1442 0.6172
F ×1 at 0.1238 0.1445 0.6174
F ×1 at 0.6414 0.6313 0.1236
F ×1 at 0.8641 0.8638 0.3815
F ×1 at 0.3755 0.3589 0.8807
F ×1 at 0.3751 0.8378 0.3709
F ×1 at 0.8793 0.3621 0.8835
Volume 312.4 Å³ per formula unit, formation energy −6612 kJ/mol

LiMn3O2F6
Space group P-1 (No. 2), 24 atoms in the conventional cell
Cell: a = 5.096 Å, b = 6.838 Å, c = 7.401 Å, α = 100.86 °, β = 91.06 °, γ = 90.21 °
Li ×2 at 0.7803 0.1665 0.8347
Mn ×2 at 0.7190 0.6662 0.8200
Mn ×2 at 0.2448 0.8303 0.6724
Mn ×2 at 0.7350 0.6876 0.3171
O ×2 at 0.4099 0.5779 0.6982
O ×2 at 0.8921 0.9248 0.3093
F ×2 at 0.5844 0.9242 0.8175
F ×2 at 0.0446 0.7981 0.9051
F ×2 at 0.9002 0.6865 0.5608
F ×2 at 0.9047 0.4268 0.8065
F ×2 at 0.4323 0.3091 0.9195
F ×2 at 0.4025 0.8146 0.4341
Volume 126.6 Å³ per formula unit, formation energy −3004 kJ/mol


# Crystal structure (±0.7 kcal/mol per atom)

### Li4Mn3OF11
Space group P1 (No. 1), 19 atoms in the conventional cell
Cell: a = 5.708 Å, b = 5.981 Å, c = 6.078 Å, α = 99.26 °, β = 100.93 °, γ = 97.90 °
Li ×1 at 0.9580 0.9771 0.0212; neighbours 5 F at 1.90–2.09 Å
Li ×1 at 0.1576 0.6201 0.3547; neighbours 4 F at 1.84–2.03 Å, 1 O at 2.21 Å
Li ×1 at 0.3255 0.1332 0.5927; neighbours 6 F at 1.96–2.29 Å
Li ×1 at 0.3949 0.7914 0.8606; neighbours 4 F at 1.81–1.92 Å
Mn ×1 at 0.5985 0.3642 0.1395; neighbours 5 F at 1.82–2.26 Å, 1 O at 1.92 Å
Mn ×1 at 0.7250 0.8665 0.4148; neighbours 1 O at 1.82 Å, 5 F at 1.91–2.13 Å
Mn ×1 at 0.8959 0.4176 0.6768; neighbours 5 F at 1.80–2.40 Å, 1 O at 2.05 Å
O ×1 at 0.7835 0.5748 0.4087; neighbours 3 Mn at 1.82–2.05 Å, 1 Li at 2.21 Å
F ×1 at 0.8861 0.2731 0.1190; neighbours 1 Mn at 1.82 Å, 1 Li at 1.90 Å
F ×1 at 0.6652 0.8127 0.0779; neighbours 2 Li at 1.81–1.94 Å, 1 Mn at 1.98 Å
F ×1 at 0.3344 0.4998 0.1551; neighbours 1 Mn at 1.82 Å, 1 Li at 1.84 Å
F ×1 at 0.9063 0.1062 0.7188; neighbours 2 Mn at 1.93–2.13 Å, 1 Li at 2.09 Å
F ×1 at 0.5959 0.1488 0.3914; neighbours 3 Mn at 1.95–2.40 Å, 1 Li at 2.15 Å
F ×1 at 0.4630 0.8125 0.5657; neighbours 1 Mn at 1.91 Å, 3 Li at 1.92–2.16 Å
F ×1 at 0.0621 0.9359 0.3596; neighbours 3 Li at 1.96–2.09 Å, 1 Mn at 2.01 Å
F ×1 at 0.6265 0.4321 0.7886; neighbours 2 Mn at 1.80–2.26 Å, 1 Li at 2.29 Å
F ×1 at 0.1716 0.4043 0.5704; neighbours 1 Mn at 1.82 Å, 2 Li at 1.96–1.98 Å
F ×1 at 0.3931 0.1156 0.9264; neighbours 1 Mn at 1.89 Å, 2 Li at 1.92–2.01 Å
F ×1 at 0.0570 0.7141 0.8582; neighbours 2 Li at 1.92 Å, 1 Mn at 1.93 Å
Volume 198.0 Å³ per formula unit, formation energy -1234 kcal/mol